# Crystal structures (calculated, from a machine-learned potential, ±0.03 eV per atom)

Na4GaTiSi2PO12
Space group Cc (No. 9), 84 atoms in the conventional cell
Cell: a = 15.053 Å, b = 8.859 Å, c = 8.747 Å, β = 124.86 °
Na ×4 at 0.1843 0.9308 0.6199; neighbours 8 O at 2.35–2.98 Å
Na ×4 at 0.0129 0.3787 0.2376; neighbours 7 O at 2.36–2.91 Å
Na ×4 at 0.3161 0.4426 0.8856; neighbours 8 O at 2.41–3.01 Å
Na ×4 at 0.2563 0.2496 0.5067; neighbours 6 O at 2.34–2.44 Å
Ti ×4 at 0.1053 0.2515 0.6500; neighbours 6 O at 1.86–2.07 Å
Ga ×4 at 0.3952 0.2611 0.3504; neighbours 6 O at 1.87–2.20 Å
Si ×4 at 0.9985 0.0440 0.2505; neighbours 4 O at 1.60–1.65 Å
Si ×4 at 0.1449 0.6046 0.5411; neighbours 4 O at 1.60–1.65 Å
P ×4 at 0.3522 0.1052 0.9635; neighbours 4 O at 1.52–1.54 Å
O ×4 at 0.3405 0.1419 0.1209; neighbours 1 P at 1.52 Å, 1 Ga at 1.98 Å, 1 Na at 2.43 Å
O ×4 at 0.4183 0.4456 0.2750; neighbours 1 Si at 1.60 Å, 1 Ga at 1.87 Å, 2 Na at 2.45–2.82 Å
O ×4 at 0.5329 0.1704 0.4932; neighbours 1 Si at 1.60 Å, 1 Ga at 1.88 Å, 2 Na at 2.36–2.98 Å
O ×4 at 0.1528 0.3624 0.8639; neighbours 1 Si at 1.65 Å, 1 Ti at 1.86 Å, 2 Na at 2.46–2.87 Å
O ×4 at 0.0727 0.0707 0.7178; neighbours 1 Si at 1.65 Å, 1 Ti at 1.87 Å, 2 Na at 2.60–2.90 Å
O ×4 at 0.9596 0.3311 0.5058; neighbours 1 P at 1.54 Å, 1 Ti at 1.93 Å, 2 Na at 2.91–3.01 Å
O ×4 at 0.2409 0.3158 0.2321; neighbours 1 Si at 1.62 Å, 1 Ga at 1.99 Å, 3 Na at 2.35–2.43 Å
O ×4 at 0.4206 0.3457 0.5776; neighbours 1 Si at 1.61 Å, 1 Ga at 1.95 Å, 3 Na at 2.34–2.41 Å
O ×4 at 0.3444 0.0651 0.4379; neighbours 1 P at 1.52 Å, 1 Ga at 2.20 Å, 3 Na at 2.39–2.44 Å
O ×4 at 0.2638 0.1817 0.7787; neighbours 1 P at 1.54 Å, 1 Ti at 2.07 Å, 3 Na at 2.39–2.53 Å
O ×4 at 0.0858 0.1452 0.4311; neighbours 1 Si at 1.63 Å, 1 Ti at 2.00 Å, 3 Na at 2.40–2.49 Å
O ×4 at 0.1519 0.4209 0.5605; neighbours 1 Si at 1.63 Å, 1 Ti at 2.00 Å, 3 Na at 2.40–2.49 Å
Volume 239.3 Å³ per formula unit, formation energy -57.38 eV per formula unit

Na4YGaSiP2O12
Space group P1 (No. 1), 126 atoms in the conventional cell
Cell: a = 8.932 Å, b = 8.934 Å, c = 21.857 Å, α = 89.54 °, β = 89.25 °, γ = 60.49 °
Na: neighbours 5 to 8 O at 2.18–3.04 Å
Y: neighbours 6 to 7 O at 2.12–2.83 Å
Ga: neighbours 6 O at 1.84–2.25 Å
Si: neighbours 4 O at 1.60–1.65 Å
P: neighbours 4 O at 1.52–1.56 Å
O: neighbours 0 to 1 P at 1.52–1.56 Å, 0 to 1 Ga at 1.84–2.25 Å, 0 to 4 Na at 2.18–3.04 Å, 0 to 1 Si at 1.60–1.65 Å, 0 to 2 Y at 2.12–2.83 Å
Volume 253.0 Å³ per formula unit, formation energy -58.20 eV per formula unit

Na4GaZrSi2PO12
Space group Cc (No. 9), 84 atoms in the conventional cell
Cell: a = 15.340 Å, b = 9.135 Å, c = 8.955 Å, β = 125.72 °
Na ×4 at 0.6865 0.0727 0.2422; neighbours 7 O at 2.40–2.96 Å
Na ×4 at 0.0189 0.1199 0.3172; neighbours 7 O at 2.35–2.94 Å
Na ×4 at 0.8142 0.5541 0.2398; neighbours 7 O at 2.38–2.77 Å
Na ×4 at 0.2613 0.2500 0.5135; neighbours 6 O at 2.31–2.60 Å
Zr ×4 at 0.6040 0.7473 0.0609; neighbours 6 O at 2.01–2.14 Å
Ga ×4 at 0.3968 0.2236 0.9521; neighbours 5 O at 1.87–2.01 Å
Si ×4 at 0.4982 0.9501 0.2550; neighbours 4 O at 1.62 Å
Si ×4 at 0.1461 0.8922 0.2526; neighbours 4 O at 1.62–1.64 Å
P ×4 at 0.8477 0.8968 0.2208; neighbours 4 O at 1.51–1.55 Å
O ×4 at 0.3330 0.3499 0.0436; neighbours 1 P at 1.53 Å, 1 Ga at 1.97 Å, 1 Na at 2.40 Å
O ×4 at 0.4181 0.0452 0.0708; neighbours 1 Si at 1.62 Å, 1 Ga at 1.87 Å, 2 Na at 2.58–2.77 Å
O ×4 at 0.5333 0.3211 0.0860; neighbours 1 Si at 1.62 Å, 1 Ga at 1.92 Å, 2 Na at 2.35–2.96 Å
O ×4 at 0.6637 0.6335 0.9475; neighbours 1 Si at 1.62 Å, 1 Zr at 2.01 Å, 2 Na at 2.38–2.94 Å
O ×4 at 0.5712 0.9422 0.9306; neighbours 1 Si at 1.62 Å, 1 Zr at 2.02 Å, 1 Na at 2.56 Å
O ×4 at 0.4569 0.6588 0.8860; neighbours 1 P at 1.54 Å, 1 Zr at 2.02 Å, 1 Na at 2.91 Å
O ×4 at 0.2420 0.1803 0.7492; neighbours 1 Si at 1.63 Å, 1 Ga at 2.01 Å, 3 Na at 2.38–2.43 Å
O ×4 at 0.4212 0.1557 0.7754; neighbours 1 Si at 1.62 Å, 1 Ga at 1.93 Å, 3 Na at 2.35–2.44 Å
O ×4 at 0.8393 0.9387 0.7250; neighbours 1 P at 1.51 Å, 3 Na at 2.31–2.44 Å
O ×4 at 0.7663 0.8223 0.2459; neighbours 1 P at 1.55 Å, 1 Zr at 2.14 Å, 3 Na at 2.53–2.59 Å
O ×4 at 0.5822 0.8483 0.2464; neighbours 1 Si at 1.63 Å, 1 Zr at 2.09 Å, 3 Na at 2.53–2.62 Å
O ×4 at 0.1489 0.0706 0.2395; neighbours 1 Si at 1.64 Å, 1 Zr at 2.09 Å, 3 Na at 2.51–2.60 Å
Volume 254.7 Å³ per formula unit, formation energy -58.85 eV per formula unit

Na5Ga2Zr2SiP5O24
Space group P1 (No. 1), 117 atoms in the conventional cell
Cell: a = 8.750 Å, b = 8.776 Å, c = 21.796 Å, α = 89.99 °, β = 89.99 °, γ = 60.13 °
Na: neighbours 6 to 9 O at 2.26–3.05 Å
Zr: neighbours 6 O at 1.95–2.19 Å
Ga: neighbours 6 O at 1.86–2.16 Å
Si: neighbours 4 O at 1.60–1.64 Å
P: neighbours 4 O at 1.50–1.56 Å
O: neighbours 0 to 1 P at 1.50–1.56 Å, 0 to 1 Ga at 1.86–2.16 Å, 0 to 3 Na at 2.26–3.05 Å, 0 to 1 Zr at 1.95–2.19 Å, 0 to 1 Si at 1.60–1.64 Å
Volume 483.8 Å³ per formula unit, formation energy -107.68 eV per formula unit

Na3GaZrSiP2O12
Space group Cc (No. 9), 80 atoms in the conventional cell
Cell: a = 15.500 Å, b = 8.766 Å, c = 9.170 Å, β = 126.02 °
Na ×4 at 0.7429 0.2654 0.4684; neighbours 6 O at 2.29–2.88 Å
Na ×4 at 0.9909 0.3702 0.7393; neighbours 8 O at 2.33–2.94 Å
Na ×4 at 0.3312 0.5618 0.8781; neighbours 8 O at 2.29–3.01 Å
Zr ×4 at 0.6026 0.7452 0.1490; neighbours 6 O at 2.01–2.15 Å
Ga ×4 at 0.8982 0.2787 0.3298; neighbours 5 O at 1.80–2.08 Å
Si ×4 at 0.8607 0.5901 0.4533; neighbours 4 O at 1.61 Å
P ×4 at 0.9889 0.0246 0.7743; neighbours 4 O at 1.51–1.55 Å
P ×4 at 0.6495 0.1051 0.0475; neighbours 4 O at 1.52–1.56 Å
O ×4 at 0.8548 0.4061 0.4347; neighbours 1 Si at 1.62 Å, 1 Ga at 1.84 Å, 2 Na at 2.29–2.33 Å
O ×4 at 0.6613 0.9289 0.0746; neighbours 1 P at 1.56 Å, 1 Zr at 2.15 Å, 3 Na at 2.46–2.67 Å
O ×4 at 0.0373 0.9229 0.7030; neighbours 1 P at 1.54 Å, 1 Zr at 2.01 Å, 1 Na at 2.81 Å
O ×4 at 0.9495 0.9219 0.8596; neighbours 1 P at 1.54 Å, 1 Ga at 1.88 Å, 1 Na at 2.29 Å
O ×4 at 0.7500 0.1767 0.2106; neighbours 1 P at 1.52 Å, 1 Ga at 2.08 Å, 2 Na at 2.46–2.55 Å
O ×4 at 0.7553 0.6755 0.2892; neighbours 1 Si at 1.61 Å, 1 Zr at 2.01 Å, 2 Na at 2.49–2.88 Å
O ×4 at 0.1382 0.6305 0.8704; neighbours 1 P at 1.54 Å, 1 Zr at 2.07 Å, 2 Na at 2.94–3.01 Å
O ×4 at 0.8825 0.6193 0.6455; neighbours 1 Si at 1.61 Å, 1 Ga at 1.80 Å, 1 Na at 2.57 Å
O ×4 at 0.5513 0.1606 0.0321; neighbours 1 P at 1.52 Å, 1 Ga at 2.04 Å, 1 Na at 2.58 Å
O ×4 at 0.9584 0.6617 0.4573; neighbours 1 Si at 1.62 Å, 1 Zr at 2.03 Å, 2 Na at 2.35–2.93 Å
O ×4 at 0.8978 0.1172 0.6227; neighbours 1 P at 1.51 Å, 3 Na at 2.34–2.52 Å
O ×4 at 0.0785 0.1301 0.9204; neighbours 1 P at 1.55 Å, 1 Zr at 2.15 Å, 2 Na at 2.49–2.53 Å
Volume 251.9 Å³ per formula unit, formation energy -55.62 eV per formula unit

Na2GaSnP3O12
Space group Cc (No. 9), 76 atoms in the conventional cell
Cell: a = 14.936 Å, b = 8.580 Å, c = 8.760 Å, β = 124.20 °
Na ×4 at 0.0001 0.6060 0.7474; neighbours 8 O at 2.32–2.61 Å
Na ×4 at 0.2499 0.2527 0.4910; neighbours 6 O at 2.34–2.56 Å
Ga ×4 at 0.1027 0.2460 0.0597; neighbours 6 O at 1.90–2.02 Å
Sn ×4 at 0.8973 0.7539 0.9416; neighbours 6 O at 1.96–2.04 Å
P ×4 at 0.1432 0.3952 0.7437; neighbours 4 O at 1.52–1.55 Å
P ×4 at 0.0040 0.9559 0.7542; neighbours 4 O at 1.50–1.56 Å
P ×4 at 0.8558 0.3885 0.7637; neighbours 4 O at 1.50–1.55 Å
O ×4 at 0.1247 0.3618 0.8940; neighbours 1 P at 1.52 Å, 1 Ga at 1.93 Å, 1 Na at 2.61 Å
O ×4 at 0.0622 0.0573 0.9231; neighbours 1 P at 1.50 Å, 1 Ga at 1.90 Å
O ×4 at 0.9538 0.3308 0.9470; neighbours 1 P at 1.52 Å, 1 Ga at 2.00 Å, 1 Na at 2.38 Å
O ×4 at 0.8747 0.6320 0.1092; neighbours 1 P at 1.54 Å, 1 Sn at 1.98 Å, 1 Na at 2.57 Å
O ×4 at 0.9352 0.9527 0.0746; neighbours 1 P at 1.53 Å, 1 Sn at 1.96 Å
O ×4 at 0.0479 0.6667 0.0551; neighbours 1 P at 1.55 Å, 1 Sn at 2.02 Å, 1 Na at 2.43 Å
O ×4 at 0.7551 0.6896 0.2260; neighbours 1 P at 1.50 Å, 1 Ga at 1.95 Å, 1 Na at 2.43 Å
O ×4 at 0.0847 0.1496 0.2490; neighbours 1 P at 1.53 Å, 1 Ga at 2.00 Å, 2 Na at 2.34–2.44 Å
O ×4 at 0.1498 0.4282 0.2342; neighbours 1 P at 1.52 Å, 1 Ga at 2.02 Å, 2 Na at 2.32–2.40 Å
O ×4 at 0.2423 0.3165 0.7689; neighbours 1 P at 1.53 Å, 1 Sn at 2.00 Å, 1 Na at 2.56 Å
O ×4 at 0.9198 0.8468 0.7519; neighbours 1 P at 1.56 Å, 1 Sn at 2.03 Å, 2 Na at 2.40 Å
O ×4 at 0.8466 0.5681 0.7657; neighbours 1 P at 1.55 Å, 1 Sn at 2.04 Å, 2 Na at 2.41–2.54 Å
Volume 232.1 Å³ per formula unit, formation energy -46.52 eV per formula unit

NaGaTaP3O12
Space group R3c (No. 161), 108 atoms in the conventional cell
Cell: a = 8.533 Å, c = 21.813 Å
Na ×6 at 0.3333 0.6667 0.1613; neighbours 6 O at 2.34–2.55 Å
Ta ×6 at 0.3333 0.6667 0.3099; neighbours 6 O at 1.94–1.97 Å
Ga ×6 at 0.3333 0.6667 0.0210; neighbours 6 O at 1.92–1.96 Å
P ×18 at 0.2932 0.0093 0.2517; neighbours 4 O at 1.49–1.56 Å
O ×18 at 0.2016 0.0238 0.3080; neighbours 1 P at 1.49 Å, 1 Ga at 1.92 Å
O ×18 at 0.4712 0.3160 0.0266; neighbours 1 P at 1.55 Å, 1 Ta at 1.94 Å
O ×18 at 0.3580 0.5039 0.0789; neighbours 1 P at 1.50 Å, 1 Ga at 1.96 Å, 1 Na at 2.34 Å
O ×18 at 0.3072 0.8341 0.2540; neighbours 1 P at 1.56 Å, 1 Ta at 1.97 Å, 1 Na at 2.55 Å
Volume 229.2 Å³ per formula unit, formation energy -47.69 eV per formula unit

Na6Ga5Ta3P12O48
Space group P1 (No. 1), 222 atoms in the conventional cell
Cell: a = 8.545 Å, b = 14.786 Å, c = 21.778 Å, α = 90.24 °, β = 90.02 °, γ = 90.05 °
Na: neighbours 5 to 8 O at 2.25–3.03 Å
Ta: neighbours 6 O at 1.92–1.99 Å
Ga: neighbours 6 O at 1.87–2.11 Å
P: neighbours 4 O at 1.49–1.59 Å
O: neighbours 1 P at 1.49–1.59 Å, 0 to 1 Ta at 1.92–1.99 Å, 0 to 3 Na at 2.25–3.03 Å, 0 to 1 Ga at 1.87–2.11 Å
Volume 917.2 Å³ per formula unit, formation energy -193.16 eV per formula unit